Relaxed crystal structures (calculated, ±1.2 kcal/mol per atom)

### MgH2C2O4
Space group Pca2_1 (No. 29), 216 atoms in the conventional cell
Cell: a = 13.695 Å, b = 7.514 Å, c = 24.603 Å
Mg ×4 at 0.4579 0.3528 0.6714; neighbours 6 O at 2.03–2.10 Å
Mg ×4 at 0.3429 0.6836 0.6245; neighbours 6 O at 2.01–2.13 Å
Mg ×4 at 0.3334 0.0165 0.7047; neighbours 6 O at 2.00–2.09 Å
Mg ×4 at 0.0798 0.9778 0.3870; neighbours 6 O at 2.01–2.09 Å
Mg ×4 at 0.0899 0.3119 0.4630; neighbours 6 O at 2.00–2.10 Å
Mg ×4 at 0.2067 0.6464 0.4225; neighbours 6 O at 2.01–2.09 Å
H ×4 at 0.5037 0.7891 0.7598; neighbours 1 C at 1.10 Å
H ×4 at 0.1705 0.4516 0.6853; neighbours 1 C at 1.09 Å
H ×4 at 0.5736 0.4153 0.5661; neighbours 1 C at 1.10 Å
H ×4 at 0.1170 0.9643 0.6869; neighbours 1 C at 1.10 Å
H ×4 at 0.4484 0.1293 0.5584; neighbours 1 C at 1.10 Å
H ×4 at 0.5233 0.3065 0.7922; neighbours 1 C at 1.10 Å
H ×4 at 0.2698 0.3430 0.5494; neighbours 1 C at 1.10 Å
H ×4 at 0.2558 0.2130 0.3311; neighbours 1 C at 1.10 Å
H ×4 at 0.2095 0.8807 0.5308; neighbours 1 C at 1.09 Å
H ×4 at 0.9205 0.5399 0.4060; neighbours 1 C at 1.09 Å
H ×4 at 0.8594 0.0215 0.4174; neighbours 1 C at 1.10 Å
H ×4 at 0.2787 0.6939 0.3033; neighbours 1 C at 1.10 Å
C ×4 at 0.4760 0.7100 0.7257; neighbours 1 H at 1.10 Å, 2 O at 1.24–1.27 Å
C ×4 at 0.2385 0.3759 0.6876; neighbours 1 H at 1.09 Å, 2 O at 1.24–1.27 Å
C ×4 at 0.5135 0.5116 0.5640; neighbours 1 H at 1.10 Å, 2 O at 1.23–1.27 Å
C ×4 at 0.1499 0.8474 0.6674; neighbours 1 H at 1.10 Å, 2 O at 1.24–1.27 Å
C ×4 at 0.4134 0.0493 0.5903; neighbours 1 H at 1.10 Å, 2 O at 1.23–1.27 Å
C ×4 at 0.4810 0.1861 0.7829; neighbours 1 H at 1.10 Å, 2 O at 1.23–1.27 Å
C ×4 at 0.2480 0.4731 0.5332; neighbours 1 H at 1.10 Å, 2 O at 1.24–1.27 Å
C ×4 at 0.2254 0.2888 0.3652; neighbours 1 H at 1.10 Å, 2 O at 1.24–1.27 Å
C ×4 at 0.1693 0.9576 0.5004; neighbours 1 H at 1.09 Å, 2 O at 1.24–1.28 Å
C ×4 at 0.9873 0.6193 0.4038; neighbours 1 H at 1.09 Å, 2 O at 1.24–1.27 Å
C ×4 at 0.8959 0.1470 0.4280; neighbours 1 H at 1.10 Å, 2 O at 1.24–1.27 Å
C ×4 at 0.2305 0.8087 0.3100; neighbours 1 H at 1.10 Å, 2 O at 1.24–1.27 Å
O ×4 at 0.5025 0.5523 0.7220; neighbours 1 C at 1.24 Å, 1 Mg at 2.04 Å
O ×4 at 0.4184 0.7885 0.6929; neighbours 1 C at 1.27 Å, 2 Mg at 2.09–2.13 Å
O ×4 at 0.3158 0.4564 0.6727; neighbours 1 C at 1.27 Å, 2 Mg at 2.10–2.11 Å
O ×4 at 0.2350 0.2201 0.7044; neighbours 1 C at 1.24 Å, 1 Mg at 2.04 Å
O ×4 at 0.4571 0.5149 0.6052; neighbours 1 C at 1.27 Å, 2 Mg at 2.03–2.07 Å
O ×4 at 0.5036 0.6071 0.5237; neighbours 1 C at 1.23 Å, 1 Mg at 2.00 Å
O ×4 at 0.2410 0.8553 0.6588; neighbours 1 C at 1.27 Å, 2 Mg at 2.08 Å
O ×4 at 0.0978 0.7181 0.6553; neighbours 1 C at 1.24 Å, 1 Mg at 2.03 Å
O ×4 at 0.3998 0.1263 0.6357; neighbours 1 C at 1.27 Å, 2 Mg at 2.07–2.09 Å
O ×4 at 0.3906 0.8947 0.5792; neighbours 1 C at 1.23 Å, 1 Mg at 2.04 Å
O ×4 at 0.4399 0.1833 0.7366; neighbours 1 C at 1.27 Å, 2 Mg at 2.06 Å
O ×4 at 0.4767 0.0641 0.8164; neighbours 1 C at 1.23 Å, 1 Mg at 2.01 Å
O ×4 at 0.2619 0.6090 0.5604; neighbours 1 C at 1.24 Å, 1 Mg at 2.01 Å
O ×4 at 0.2068 0.4719 0.4869; neighbours 1 C at 1.27 Å, 2 Mg at 2.06–2.09 Å
O ×4 at 0.1650 0.2073 0.3956; neighbours 1 C at 1.27 Å, 2 Mg at 2.09 Å
O ×4 at 0.2516 0.4458 0.3711; neighbours 1 C at 1.24 Å, 1 Mg at 2.06 Å
O ×4 at 0.1482 0.8760 0.4565; neighbours 1 C at 1.28 Å, 2 Mg at 2.08–2.09 Å
O ×4 at 0.1480 0.1145 0.5105; neighbours 1 C at 1.24 Å, 1 Mg at 2.05 Å
O ×4 at 0.0662 0.5418 0.4175; neighbours 1 C at 1.27 Å, 2 Mg at 2.08 Å
O ×4 at 0.9811 0.7763 0.3883; neighbours 1 C at 1.24 Å, 1 Mg at 2.03 Å
O ×4 at 0.9882 0.1401 0.4318; neighbours 1 C at 1.27 Å, 2 Mg at 2.05–2.07 Å
O ×4 at 0.8468 0.2835 0.4348; neighbours 1 C at 1.24 Å, 1 Mg at 2.01 Å
O ×4 at 0.1869 0.8126 0.3554; neighbours 1 C at 1.27 Å, 2 Mg at 2.07–2.09 Å
O ×4 at 0.2230 0.9235 0.2742; neighbours 1 C at 1.24 Å, 1 Mg at 2.00 Å
Volume 105.5 Å³ per formula unit, formation energy -315 kcal/mol

### Rb2MgH8C2O10
Space group P2_1/c (No. 14), 46 atoms in the conventional cell
Cell: a = 7.032 Å, b = 6.366 Å, c = 12.155 Å, β = 114.79 °
Rb ×4 at 0.2567 0.6379 0.1742; neighbours 10 O at 2.85–3.61 Å
Mg ×2 at 0.5000 0.0000 0.0000; neighbours 6 O at 2.04–2.10 Å
H ×4 at 0.2031 0.6846 0.9149; neighbours 1 O at 0.99 Å
H ×4 at 0.0762 0.8936 0.8779; neighbours 1 O at 0.98 Å
H ×4 at 0.6949 0.6499 0.3625; neighbours 1 O at 0.99 Å
H ×4 at 0.7004 0.7103 0.9746; neighbours 1 O at 1.00 Å
C ×4 at 0.7494 0.6467 0.1729; neighbours 3 O at 1.28 Å
O ×4 at 0.7866 0.1632 0.0684; neighbours 2 H at 0.98 Å, 1 Mg at 2.10 Å, 2 Rb at 3.10–3.27 Å
O ×4 at 0.8176 0.5766 0.0963; neighbours 1 C at 1.29 Å, 2 Rb at 2.85–3.39 Å
O ×4 at 0.6104 0.6997 0.4053; neighbours 2 H at 0.99 Å, 1 Mg at 2.07 Å, 2 Rb at 2.89–3.22 Å
O ×4 at 0.6171 0.7983 0.1438; neighbours 1 C at 1.28 Å, 1 Mg at 2.04 Å, 2 Rb at 2.90–2.95 Å
O ×4 at 0.1858 0.0630 0.2214; neighbours 1 C at 1.28 Å, 2 Rb at 2.85–3.61 Å
Volume 247.0 Å³ per formula unit, formation energy -862 kcal/mol

### MgH12C4S4O6
Space group C2/c (No. 15), 108 atoms in the conventional cell
Cell: a = 17.248 Å, b = 5.789 Å, c = 12.999 Å, β = 104.67 °
Mg ×4 at 0.5000 0.9293 0.7500; neighbours 6 O at 2.04–2.09 Å
H ×8 at 0.5924 0.6799 0.6609; neighbours 1 O at 0.98 Å
H ×8 at 0.6365 0.6766 0.7814; neighbours 1 O at 0.98 Å
H ×8 at 0.8795 0.6490 0.8057; neighbours 1 O at 0.97 Å
H ×8 at 0.9263 0.8488 0.7675; neighbours 1 O at 0.97 Å
H ×8 at 0.5787 0.7736 0.9456; neighbours 1 O at 0.97 Å
H ×8 at 0.5630 0.0401 0.9533; neighbours 1 O at 0.97 Å
C ×8 at 0.7446 0.8779 0.5534; neighbours 2 C at 1.46 Å, 1 S at 1.66 Å
C ×8 at 0.8053 0.8122 0.4991; neighbours 2 C at 1.46 Å, 1 S at 1.66 Å
S ×8 at 0.8958 0.9097 0.4983; neighbours 1 C at 1.66 Å
S ×8 at 0.7366 0.0842 0.6385; neighbours 1 C at 1.66 Å
O ×8 at 0.5829 0.6790 0.7323; neighbours 2 H at 0.98 Å, 1 Mg at 2.09 Å
O ×8 at 0.9249 0.6827 0.7766; neighbours 2 H at 0.97 Å, 1 Mg at 2.04 Å
O ×8 at 0.5473 0.9033 0.9099; neighbours 2 H at 0.97 Å, 1 Mg at 2.04 Å
Volume 313.9 Å³ per formula unit, formation energy -487 kcal/mol

### MnH6C4N8
Space group P-1 (No. 2), 76 atoms in the conventional cell
Cell: a = 8.559 Å, b = 8.778 Å, c = 12.319 Å, α = 73.20 °, β = 74.83 °, γ = 87.49 °
Mn ×2 at 0.7232 0.2071 0.9758; neighbours 6 N at 2.16–2.29 Å
Mn ×2 at 0.8821 0.8306 0.0422; neighbours 6 N at 2.16–2.26 Å
H ×2 at 0.5709 0.3648 0.2030; neighbours 1 N at 1.03 Å
H ×2 at 0.1838 0.2550 0.5040; neighbours 1 C at 1.08 Å
H ×2 at 0.3772 0.2467 0.6233; neighbours 1 C at 1.08 Å
H ×2 at 0.7592 0.3644 0.3036; neighbours 1 C at 1.08 Å
H ×2 at 0.2127 0.1992 0.2735; neighbours 1 C at 1.09 Å
H ×2 at 0.1548 0.3897 0.2866; neighbours 1 C at 1.09 Å
H ×2 at 0.3223 0.3707 0.1715; neighbours 1 C at 1.09 Å
H ×2 at 0.8165 0.3659 0.4903; neighbours 1 C at 1.09 Å
H ×2 at 0.6574 0.3488 0.6164; neighbours 1 C at 1.09 Å
H ×2 at 0.8368 0.1197 0.6493; neighbours 1 C at 1.09 Å
H ×2 at 0.6422 0.0528 0.6544; neighbours 1 C at 1.09 Å
H ×2 at 0.8039 0.0684 0.5278; neighbours 1 C at 1.09 Å
C ×2 at 0.3665 0.3102 0.3412; neighbours 1 N at 1.34 Å, 2 C at 1.39–1.49 Å
C ×2 at 0.3119 0.2757 0.4625; neighbours 1 H at 1.08 Å, 2 C at 1.38 Å
C ×2 at 0.4210 0.2719 0.5287; neighbours 1 H at 1.08 Å, 2 C at 1.38–1.40 Å
C ×2 at 0.5868 0.3033 0.4753; neighbours 3 C at 1.38–1.50 Å
C ×2 at 0.6350 0.3375 0.3546; neighbours 1 H at 1.08 Å, 1 N at 1.35 Å, 1 C at 1.38 Å
C ×2 at 0.2583 0.3181 0.2629; neighbours 3 H at 1.09 Å, 1 C at 1.49 Å
C ×2 at 0.7078 0.2953 0.5454; neighbours 2 H at 1.09 Å, 2 C at 1.50–1.53 Å
C ×2 at 0.7504 0.1233 0.5974; neighbours 3 H at 1.09 Å, 1 C at 1.53 Å
N ×2 at 0.8820 0.0624 0.0877; neighbours 1 N at 1.22 Å, 3 Mn at 2.26–2.28 Å
N ×2 at 0.8632 0.0562 0.1905; neighbours 2 N at 1.14–1.22 Å
N ×2 at 0.8464 0.0497 0.2868; neighbours 1 N at 1.14 Å
N ×2 at 0.7332 0.9746 0.9257; neighbours 1 N at 1.19 Å, 2 Mn at 2.25–2.29 Å
N ×2 at 0.6177 0.9319 0.9047; neighbours 2 N at 1.17–1.19 Å
N ×2 at 0.5050 0.8924 0.8819; neighbours 1 N at 1.17 Å, 1 Mn at 2.26 Å
N ×2 at 0.7119 0.4040 0.0521; neighbours 1 N at 1.18 Å, 1 Mn at 2.18 Å
N ×2 at 0.7959 0.5208 0.0080; neighbours 2 N at 1.16–1.18 Å
N ×2 at 0.8776 0.6362 0.9636; neighbours 1 N at 1.16 Å, 1 Mn at 2.20 Å
N ×2 at 0.9558 0.2830 0.8531; neighbours 1 N at 1.20 Å, 2 Mn at 2.16 Å
N ×2 at 0.9877 0.3391 0.7481; neighbours 2 N at 1.15–1.20 Å
N ×2 at 0.0177 0.3947 0.6479; neighbours 1 N at 1.15 Å
N ×2 at 0.5863 0.3079 0.8466; neighbours 1 N at 1.17 Å, 1 Mn at 2.18 Å
N ×2 at 0.4583 0.2894 0.8337; neighbours 2 N at 1.17 Å
N ×2 at 0.3317 0.2764 0.8158; neighbours 1 N at 1.18 Å, 1 Mn at 2.19 Å
N ×2 at 0.5260 0.3392 0.2928; neighbours 1 H at 1.03 Å, 2 C at 1.34 Å
Volume 213.7 Å³ per formula unit, formation energy 75 kcal/mol

* * *

Crystal structures of CH9N4O4P (±12 kJ/mol)

1) P-1, 170.8 Å³ per formula unit, relative energy 0.0 kJ/mol; a = 6.705 Å, b = 7.382 Å, c = 14.099 Å, α = 87.8 °, β = 82.0 °, γ = 81.5 °
   P: 4 O at 1.50–1.58 Å
   H: 0 to 1 O at 1.00 Å, 0 to 1 N at 1.01 Å
   C: 3 N at 1.32–1.34 Å
   N: 1 to 2 H at 1.01 Å, 0 to 1 C at 1.32–1.34 Å, 0 to 1 N at 1.40 Å
   O: 1 P at 1.50–1.58 Å, 0 to 1 H at 1.00 Å
2) P1, 170.2 Å³ per formula unit, relative energy 0.3 kJ/mol; a = 6.709 Å, b = 7.018 Å, c = 7.385 Å, α = 87.7 °, β = 81.4 °, γ = 82.1 °
   P: 4 O at 1.50–1.58 Å
   H: 0 to 1 N at 1.01 Å, 0 to 1 O at 1.00 Å
   C: 3 N at 1.32 Å
   N: 1 to 2 H at 1.01 Å, 0 to 1 C at 1.32 Å, 0 to 1 N at 1.40 Å
   O: 1 P at 1.50–1.58 Å, 0 to 1 H at 1.00 Å